# Crystal structure (computed, ±0.07 eV per atom)

### PaAl3
Space group Pm-3m (No. 221), 4 atoms in the conventional cell
Cell: a = 4.280 Å
Pa ×1 at 0.0000 0.0000 0.0000; neighbours 12 Al at 3.03 Å, 6 Pa at 4.28 Å
Al ×3 at 0.0000 0.5000 0.5000; neighbours 4 Pa at 3.03 Å
Volume 78.4 Å³ per formula unit, formation energy -1.47 eV per formula unit